# Crystal structures (computed, machine-learned potential, ±1.2 kcal/mol per atom)

Cs2AgVF6
Space group Fm-3m (No. 225), 40 atoms in the conventional cell
Cell: a = 8.798 Å
Cs ×8 at 0.2500 0.7500 0.2500; neighbours 12 F at 3.12 Å
V ×4 at 0.0000 0.5000 0.0000; neighbours 6 F at 1.94 Å
Ag ×4 at 0.5000 0.5000 0.0000; neighbours 6 F at 2.46 Å
F ×24 at 0.0000 0.0000 0.7208; neighbours 1 V at 1.94 Å, 1 Ag at 2.46 Å, 4 Cs at 3.12 Å
Volume 170.2 Å³ per formula unit, formation energy -647 kcal/mol

---

Li3Ni2Fe2O8
Space group P-1 (No. 2), 15 atoms in the conventional cell
Cell: a = 5.737 Å, b = 5.748 Å, c = 5.764 Å, α = 119.52 °, β = 119.24 °, γ = 90.27 °
Li ×1 at 0.5000 0.0000 0.5000; neighbours 6 O at 2.04–2.18 Å
Li ×1 at 0.5000 0.5000 0.0000; neighbours 6 O at 2.05–2.15 Å
Li ×1 at 0.0000 0.0000 0.5000; neighbours 6 O at 2.06–2.11 Å
Fe ×1 at 0.0000 0.5000 0.0000; neighbours 6 O at 1.85–1.88 Å
Fe ×1 at 0.0000 0.0000 0.0000; neighbours 6 O at 2.00–2.02 Å
Ni ×1 at 0.5000 0.5000 0.5000; neighbours 6 O at 2.00–2.05 Å
Ni ×1 at 0.0000 0.5000 0.5000; neighbours 6 O at 1.89–2.12 Å
O ×2 at 0.7879 0.2900 0.5477; neighbours 1 Fe at 1.88 Å, 2 Ni at 1.91–2.04 Å, 2 Li at 2.06–2.16 Å
O ×2 at 0.2307 0.7368 0.0104; neighbours 2 Fe at 1.85–2.02 Å, 2 Li at 2.04–2.07 Å, 1 Ni at 2.12 Å
O ×2 at 0.7728 0.7377 0.5182; neighbours 2 Ni at 1.89–2.00 Å, 1 Fe at 2.00 Å, 3 Li at 2.06–2.18 Å
O ×2 at 0.2289 0.2736 0.0072; neighbours 2 Fe at 1.85–2.02 Å, 1 Ni at 2.05 Å, 2 Li at 2.05–2.11 Å
Volume 136.6 Å³ per formula unit, formation energy -551 kcal/mol

---

K2Y2P3O12
Space group P1 (No. 1), 76 atoms in the conventional cell
Cell: a = 10.172 Å, b = 10.210 Å, c = 10.312 Å, α = 90.03 °, β = 91.41 °, γ = 90.89 °
K: neighbours 10 to 13 O at 2.60–3.52 Å
Y: neighbours 6 to 8 O at 2.16–3.13 Å
P: neighbours 4 O at 1.50–1.62 Å
O: neighbours 1 P at 1.50–1.62 Å, 1 to 2 Y at 2.16–3.13 Å, 1 to 3 K at 2.60–3.52 Å
Volume 267.6 Å³ per formula unit, formation energy -1292 kcal/mol

---

Pd2ZnGa
Space group Fm-3m (No. 225), 16 atoms in the conventional cell
Cell: a = 6.068 Å
Zn ×4 at 0.5000 0.0000 0.0000; neighbours 8 Pd at 2.63 Å, 6 Ga at 3.03 Å
Ga ×4 at 0.5000 0.0000 0.5000; neighbours 8 Pd at 2.63 Å, 6 Zn at 3.03 Å
Pd ×8 at 0.2500 0.2500 0.7500; neighbours 4 Zn at 2.63 Å, 4 Ga at 2.63 Å, 6 Pd at 3.03 Å
Volume 55.9 Å³ per formula unit, formation energy -64 kcal/mol